## Polymorphs of HoBi (calculated, from a machine-learned potential, ±7 meV/atom)

1) Pm-3m, 55.3 Å³ per formula unit, energy above the lowest 307 meV/atom; a = 3.811 Å
   Ho (0.500, 0.500, 0.500): 8 Bi at 3.30 Å, 6 Ho at 3.81 Å
   Bi (0.000, 0.000, 0.000): 8 Ho at 3.30 Å
2) Fm-3m, 60.0 Å³ per formula unit, energy above the lowest 0 meV/atom; a = 6.216 Å
   Ho (0.500, 0.500, 0.000): 6 Bi at 3.11 Å, 12 Ho at 4.40 Å
   Bi (0.000, 0.500, 0.000): 6 Ho at 3.11 Å

## Polymorphs of HoBi3 (±3 kJ/mol)

a) I4/mmm, 114.8 Å³ per formula unit, relative energy 0.0 kJ/mol
   Ho: 12 Bi at 3.23–3.58 Å, 4 Ho at 4.57 Å
   Bi: 8 Bi at 3.23–3.58 Å, 4 Ho at 3.58 Å
   Bi: 4 Ho at 3.23 Å, 8 Bi at 3.58 Å
b) P6_3/mmc, 115.8 Å³ per formula unit, relative energy 9.1 kJ/mol
   Ho: 12 Bi at 3.36–3.49 Å
   Bi: 8 Bi at 3.22–3.58 Å, 4 Ho at 3.36–3.49 Å

## Polymorphs of HoBiO3 (±0.8 kcal/mol)

a) R-3, 75.8 Å³ per formula unit, energy above the lowest 5.2 kcal/mol
   Ho: 6 O at 2.22–2.33 Å
   Bi: 6 O at 2.21–2.55 Å
   O: 2 Bi at 2.21–2.55 Å, 2 Ho at 2.22–2.33 Å

b) R3c, 79.6 Å³ per formula unit, energy above the lowest 2.7 kcal/mol
   Ho: 6 O at 2.21–2.33 Å
   Bi: 6 O at 2.18–2.71 Å
   O: 2 Bi at 2.18–2.71 Å, 2 Ho at 2.21–2.33 Å

c) Pnma, 74.1 Å³ per formula unit, energy above the lowest 0.0 kcal/mol
   Ho: 6 O at 2.27–2.30 Å
   Bi: 4 O at 2.14–2.77 Å
   O: 2 Bi at 2.14–2.77 Å, 2 Ho at 2.27 Å
   O: 1 Bi at 2.18 Å, 2 Ho at 2.27–2.30 Å

## Polymorphs of HoBrO (±7 meV/atom)

1) R-3m, 61.5 Å³ per formula unit, relative energy 11 meV/atom; a = 3.802 Å, c = 29.492 Å
   Ho (0.333, 0.667, 0.785): 4 O at 2.26 Å, 3 Br at 2.90 Å
   Br (0.667, 0.333, 0.721): 3 Ho at 2.90 Å
   O (0.000, 0.000, 0.805): 4 Ho at 2.26 Å
2) P4/nmm, 59.6 Å³ per formula unit, relative energy 0 meV/atom; a = 3.808 Å, c = 8.221 Å; origin choice 2
   Ho (0.750, 0.750, 0.138): 4 O at 2.22 Å, 5 Br at 3.13–3.87 Å
   Br (0.750, 0.750, 0.668): 5 Ho at 3.13–3.87 Å
   O (0.750, 0.250, 0.000): 4 Ho at 2.22 Å
3) Pmmn, 70.7 Å³ per formula unit, relative energy 74 meV/atom; a = 3.811 Å, b = 4.135 Å, c = 8.977 Å; origin choice 2
   Ho (0.250, 0.250, 0.616): 4 O at 2.22–2.29 Å, 2 Br at 2.80 Å
   Br (0.750, 0.250, 0.844): 2 Ho at 2.80 Å
   O (0.750, 0.250, 0.474): 4 Ho at 2.22–2.29 Å

## Polymorphs of HoCBi2

a) P-1, 93.9 Å³ per formula unit, energy above the lowest 0 meV/atom; a = 6.390 Å, b = 7.165 Å, c = 8.290 Å, α = 97.3 °, β = 90.1 °, γ = 94.2 °
   Ho: 1 to 3 C at 2.31–2.38 Å, 10 Bi at 3.18–4.05 Å, 4 Ho at 3.60–4.64 Å
   Bi: 1 to 2 C at 2.31–2.54 Å, 5 Ho at 3.18–4.05 Å, 3 to 5 Bi at 3.18–3.70 Å
   C: 2 Ho at 2.31–2.38 Å, 3 Bi at 2.31–2.54 Å

b) P1, 100.4 Å³ per formula unit, energy above the lowest 19 meV/atom; a = 7.991 Å, b = 10.098 Å, c = 10.374 Å, α = 82.2 °, β = 75.7 °, γ = 89.8 °
   Ho: 1 to 3 C at 2.25–2.64 Å, 8 to 9 Bi at 3.03–4.20 Å, 1 to 5 Ho at 3.32–4.77 Å
   Bi: 0 to 3 C at 2.25–2.59 Å, 2 to 5 Bi at 3.02–3.70 Å, 2 to 6 Ho at 3.03–4.20 Å
   C: 2 to 3 Bi at 2.25–2.59 Å, 1 to 3 Ho at 2.25–2.64 Å

## Polymorphs of HoCoC (±0.5 kcal/mol)

a) P4/mmm, 44.7 Å³ per formula unit, relative energy 2.9 kcal/mol; a = 3.508 Å, c = 3.633 Å
   Ho (0.500, 0.500, 0.000): 4 C at 2.48 Å, 8 Co at 3.07 Å, 6 Ho at 3.51–3.63 Å
   Co (0.000, 0.000, 0.500): 2 C at 1.82 Å, 8 Ho at 3.07 Å
   C (0.000, 0.000, 0.000): 2 Co at 1.82 Å, 4 Ho at 2.48 Å

b) P4_2/mmc, 44.5 Å³ per formula unit, relative energy 0.0 kcal/mol; a = 3.620 Å, c = 6.795 Å
   Ho (0.500, 0.500, 0.750): 4 C at 2.48 Å, 8 Co at 3.07 Å, 6 Ho at 3.40–3.62 Å
   Co (0.000, 0.000, 0.000): 2 C at 1.81 Å, 8 Ho at 3.07 Å, 2 Co at 3.40 Å
   C (0.000, 0.500, 0.500): 2 Co at 1.81 Å, 4 Ho at 2.48 Å